Relaxed crystal structure (calculated, machine-learned potential, ±0.7 kcal/mol per atom)

Y2GeO5
Space group P2_1/c (No. 14), 32 atoms in the conventional cell
Cell: a = 9.278 Å, b = 6.893 Å, c = 6.732 Å, β = 99.59 °
Y ×4 at 0.6501 0.3577 0.5086
Y ×4 at 0.9707 0.3806 0.2692
Ge ×4 at 0.7001 0.8996 0.5087
O ×4 at 0.5989 0.6905 0.5087
O ×4 at 0.6362 0.0714 0.3272
O ×4 at 0.7184 0.4323 0.2121
O ×4 at 0.8950 0.1207 0.0818
O ×4 at 0.8906 0.6456 0.0241
Volume 106.1 Å³ per formula unit, formation energy -613 kcal/mol